# Relaxed crystal structures (calculated, machine-learned potential, ±0.05 eV per atom)

LiH2BrO5
Space group P1 (No. 1), 36 atoms in the conventional cell
Cell: a = 3.674 Å, b = 9.351 Å, c = 11.532 Å, α = 96.69 °, β = 90.94 °, γ = 98.63 °
Li ×1; neighbours 4 O at 1.95–2.06 Å
Li ×1; neighbours 4 O at 1.87–2.05 Å
Li ×1; neighbours 5 O at 2.00–2.46 Å
Li ×1; neighbours 4 O at 1.97–2.12 Å
H ×1; neighbours 1 O at 0.98 Å
H ×1; neighbours 1 O at 0.99 Å
H ×1; neighbours 1 O at 0.98 Å
H ×1; neighbours 1 O at 0.98 Å
H ×1; neighbours 1 O at 0.98 Å
H ×1; neighbours 1 O at 0.98 Å
H ×1; neighbours 1 O at 0.98 Å
H ×1; neighbours 1 O at 0.98 Å
Br ×1; neighbours 4 O at 1.63–2.05 Å
Br ×1; neighbours 4 O at 1.64–2.05 Å
Br ×1; neighbours 4 O at 1.62–2.13 Å
Br ×1; neighbours 4 O at 1.63–2.06 Å
O ×1; neighbours 1 H at 0.98 Å, 2 Li at 2.03–2.06 Å, 1 Br at 2.05 Å
O ×1; neighbours 1 H at 0.98 Å, 1 Br at 1.94 Å, 1 Li at 1.97 Å
O ×1; neighbours 1 H at 0.98 Å, 1 Br at 1.90 Å, 1 Li at 1.95 Å
O ×1; neighbours 1 H at 0.98 Å, 1 Li at 1.87 Å, 1 Br at 1.93 Å
O ×1; neighbours 1 Br at 1.63 Å
O ×1; neighbours 1 Br at 1.65 Å, 1 Li at 2.02 Å
O ×1; neighbours 1 Br at 1.62 Å, 1 Li at 1.93 Å
O ×1; neighbours 1 Br at 1.63 Å
O ×1; neighbours 1 O at 1.44 Å, 1 Br at 2.01 Å, 1 Li at 2.04 Å
O ×1; neighbours 1 O at 1.44 Å, 1 Br at 2.05 Å, 2 Li at 2.10–2.46 Å
O ×1; neighbours 1 O at 1.46 Å, 1 Li at 2.12 Å, 1 Br at 2.13 Å
O ×1; neighbours 1 O at 1.45 Å, 1 Li at 1.97 Å, 1 Br at 2.06 Å
O ×1; neighbours 1 Br at 1.63 Å, 1 Li at 2.04 Å
O ×1; neighbours 1 Br at 1.64 Å, 1 Li at 2.00 Å
O ×1; neighbours 1 Br at 1.63 Å, 1 Li at 2.01 Å
O ×1; neighbours 1 Br at 1.64 Å, 1 Li at 2.00 Å
O ×1; neighbours 1 H at 0.98 Å, 1 O at 1.44 Å
O ×1; neighbours 1 H at 0.98 Å, 1 O at 1.44 Å
O ×1; neighbours 1 H at 0.99 Å, 1 O at 1.45 Å
O ×1; neighbours 1 H at 0.98 Å, 1 O at 1.46 Å, 1 Li at 2.05 Å
Volume 97.2 Å³ per formula unit, formation energy -4.83 eV per formula unit

Li4H3BrO3
Space group P2_1/m (No. 11), 22 atoms in the conventional cell
Cell: a = 5.383 Å, b = 7.496 Å, c = 6.441 Å, β = 93.34 °
Li ×2; neighbours 3 O at 1.93 Å, 1 Br at 2.68 Å
Li ×4; neighbours 3 O at 1.91–1.94 Å, 1 Br at 2.62 Å
Li ×2; neighbours 3 O at 1.92–1.94 Å, 1 Br at 2.55 Å
H ×4; neighbours 1 O at 0.96 Å
H ×2; neighbours 1 O at 0.96 Å
Br ×2; neighbours 4 Li at 2.55–2.68 Å
O ×4; neighbours 1 H at 0.96 Å, 4 Li at 1.91–1.94 Å
O ×2; neighbours 1 H at 0.96 Å, 4 Li at 1.93 Å
Volume 129.7 Å³ per formula unit, formation energy -19.35 eV per formula unit